# Relaxed crystal structures (computed, machine-learned potential, ±0.03 eV per atom)

### Li4V2F9
Space group P3c1 (No. 158), 30 atoms in the conventional cell
Cell: a = 5.025 Å, c = 13.704 Å
Li ×2 at 0.6667 0.3333 0.1732; neighbours 6 F at 1.98–2.06 Å
Li ×2 at 0.0000 0.0000 0.0224; neighbours 6 F at 1.90–2.17 Å
Li ×2 at 0.6667 0.3333 0.4876; neighbours 6 F at 2.01–2.03 Å
Li ×2 at 0.0000 0.0000 0.3219; neighbours 6 F at 1.99–2.03 Å
V ×2 at 0.3333 0.6667 0.1485; neighbours 6 F at 2.00–2.11 Å, 1 V at 2.73 Å
V ×2 at 0.3333 0.6667 0.3477; neighbours 6 F at 1.91–2.01 Å, 1 V at 2.73 Å
F ×6 at 0.0255 0.3602 0.7533; neighbours 2 Li at 1.99–2.06 Å, 2 V at 2.01–2.11 Å
F ×6 at 0.6751 0.6439 0.0820; neighbours 3 Li at 1.90–2.01 Å, 1 V at 2.00 Å
F ×6 at 0.0120 0.3222 0.4143; neighbours 1 V at 1.91 Å, 3 Li at 2.03–2.17 Å
Volume 149.8 Å³ per formula unit, formation energy −46.62 eV per formula unit

---

### LiVF5
Space group P-1 (No. 2), 14 atoms in the conventional cell
Cell: a = 5.225 Å, b = 5.522 Å, c = 7.135 Å, α = 68.09 °, β = 89.78 °, γ = 72.98 °
Li ×2 at 0.5938 0.6785 0.8284; neighbours 5 F at 1.83–2.06 Å
V ×1 at 0.0000 0.0000 0.5000; neighbours 6 F at 1.77–1.93 Å
V ×1 at 0.0000 0.0000 0.0000; neighbours 6 F at 1.76–1.91 Å
F ×2 at 0.3519 0.8006 0.6020; neighbours 1 V at 1.83 Å, 1 Li at 1.83 Å
F ×2 at 0.1052 0.2758 0.3396; neighbours 1 V at 1.77 Å, 1 Li at 1.99 Å
F ×2 at 0.2296 0.1762 0.0054; neighbours 1 V at 1.76 Å, 1 Li at 2.01 Å
F ×2 at 0.0338 0.8557 0.2897; neighbours 2 V at 1.91–1.93 Å
F ×2 at 0.2868 0.7003 0.0093; neighbours 1 V at 1.86 Å, 2 Li at 1.88–2.06 Å
Volume 90.7 Å³ per formula unit, formation energy −20.96 eV per formula unit

---

### LiVF6
Space group P3m1 (No. 156), 8 atoms in the conventional cell
Cell: a = 5.488 Å, c = 4.691 Å
Li ×1 at 0.6667 0.3333 0.6780; neighbours 3 F at 1.80 Å
V ×1 at 0.3333 0.6667 0.0220; neighbours 6 F at 1.73–1.82 Å
F ×3 at 0.6385 0.8193 0.2211; neighbours 1 V at 1.73 Å
F ×3 at 0.4853 0.5147 0.7848; neighbours 1 Li at 1.80 Å, 1 V at 1.82 Å
Volume 122.4 Å³ per formula unit, formation energy −21.81 eV per formula unit

---

### Li2VF6
Space group P-1 (No. 2), 9 atoms in the conventional cell
Cell: a = 5.123 Å, b = 5.319 Å, c = 5.386 Å, α = 63.58 °, β = 66.00 °, γ = 74.35 °
Li ×2 at 0.6683 0.6887 0.7510; neighbours 4 F at 1.80–1.89 Å
V ×1 at 0.0000 0.0000 0.0000; neighbours 6 F at 1.78–1.88 Å
F ×2 at 0.7213 0.3117 0.0056; neighbours 1 V at 1.88 Å, 2 Li at 1.88 Å
F ×2 at 0.7660 0.7810 0.3619; neighbours 1 Li at 1.80 Å, 1 V at 1.85 Å
F ×2 at 0.1638 0.0916 0.1789; neighbours 1 V at 1.78 Å, 1 Li at 1.86 Å
Volume 119.3 Å³ per formula unit, formation energy −27.55 eV per formula unit

# Relaxed crystal structure (±0.03 eV/atom)

### Li3VF5
Space group Pbca (No. 61), 72 atoms in the conventional cell
Cell: a = 5.662 Å, b = 11.205 Å, c = 11.585 Å
Li ×8 at 0.4810 0.3259 0.3180
Li ×8 at 0.6539 0.0696 0.5639
Li ×8 at 0.7476 0.5500 0.3177
V ×8 at 0.6992 0.1699 0.0740
F ×8 at 0.4903 0.6562 0.1571
F ×8 at 0.6282 0.6828 0.5011
F ×8 at 0.5960 0.4857 0.6652
F ×8 at 0.6434 0.3151 0.1854
F ×8 at 0.8165 0.0533 0.9471
Volume 91.9 Å³ per formula unit, formation energy -3.014 eV/atom